Relaxed crystal structures (calculated, ±0.03 eV per atom)

BaSr7Co4Cu4O20
Space group P1 (No. 1), 144 atoms in the conventional cell
Cell: a = 10.703 Å, b = 10.727 Å, c = 17.595 Å, α = 107.54 °, β = 107.36 °, γ = 90.80 °
Ba: neighbours 10 to 11 O at 2.62–3.41 Å
Sr: neighbours 9 to 11 O at 2.43–3.29 Å
Co: neighbours 6 O at 1.78–2.36 Å
Cu: neighbours 3 to 5 O at 1.81–2.12 Å
O: neighbours 0 to 2 Co at 1.78–2.36 Å, 1 to 4 Sr at 2.43–3.29 Å, 0 to 3 Ba at 2.62–3.41 Å, 0 to 2 Cu at 1.81–2.12 Å
Volume 456.6 Å³ per formula unit, formation energy -68.74 eV per formula unit

Ba2Sr2CoCu3O12
Space group P1 (No. 1), 40 atoms in the conventional cell
Cell: a = 7.758 Å, b = 7.771 Å, c = 7.826 Å, α = 90.01 °, β = 90.10 °, γ = 90.18 °
Ba ×1 at 0.2467 0.2477 0.5005; neighbours 12 O at 2.74–2.82 Å
Ba ×1 at 0.2453 0.7537 0.5005; neighbours 12 O at 2.76–2.85 Å
Ba ×1 at 0.7531 0.2469 0.0002; neighbours 12 O at 2.70–2.84 Å
Ba ×1 at 0.2460 0.7530 0.0012; neighbours 12 O at 2.73–2.88 Å
Sr ×1 at 0.7566 0.2444 0.5015; neighbours 12 O at 2.63–2.86 Å
Sr ×1 at 0.7548 0.7541 0.5012; neighbours 12 O at 2.63–2.80 Å
Sr ×1 at 0.7554 0.7547 0.0008; neighbours 12 O at 2.66–2.83 Å
Sr ×1 at 0.2422 0.2449 0.0031; neighbours 12 O at 2.66–2.91 Å
Co ×1 at 0.5044 0.5001 0.2713; neighbours 6 O at 1.74–2.17 Å
Co ×1 at 0.4982 0.4997 0.7715; neighbours 6 O at 1.74–2.17 Å
Cu ×1 at 0.9985 0.9999 0.2508; neighbours 6 O at 1.95 Å
Cu ×1 at 0.9995 0.4999 0.2503; neighbours 6 O at 1.93–2.05 Å
Cu ×1 at 0.5001 0.0002 0.2502; neighbours 6 O at 1.92–2.06 Å
Cu ×1 at 0.9988 1.0000 0.7509; neighbours 6 O at 1.95–1.97 Å
Cu ×1 at 0.9975 0.4999 0.7502; neighbours 6 O at 1.93–2.05 Å
Cu ×1 at 0.5001 0.0003 0.7507; neighbours 6 O at 1.92–2.08 Å
O ×1 at 0.9893 0.9997 0.5011; neighbours 2 Cu at 1.96 Å, 2 Sr at 2.63 Å, 2 Ba at 2.76 Å
O ×1 at 0.9881 0.5001 0.4987; neighbours 2 Cu at 1.95–1.97 Å, 2 Sr at 2.67 Å, 2 Ba at 2.80 Å
O ×1 at 0.5120 0.9999 0.4998; neighbours 2 Cu at 1.96 Å, 2 Sr at 2.68 Å, 2 Ba at 2.81 Å
O ×1 at 0.5087 0.5007 0.4941; neighbours 2 Co at 1.74–2.17 Å, 2 Sr at 2.74–2.77 Å, 2 Ba at 2.82–2.84 Å
O ×1 at 0.9965 0.9991 0.0010; neighbours 2 Cu at 1.95 Å, 2 Sr at 2.66–2.69 Å, 2 Ba at 2.70–2.73 Å
O ×1 at 0.0002 0.4993 0.9993; neighbours 2 Cu at 1.95 Å, 2 Sr at 2.73–2.75 Å, 2 Ba at 2.74 Å
O ×1 at 0.5035 0.9986 0.9991; neighbours 2 Cu at 1.94–1.97 Å, 2 Sr at 2.73–2.79 Å, 2 Ba at 2.73–2.76 Å
O ×1 at 0.5023 0.4999 0.9939; neighbours 2 Co at 1.74–2.17 Å, 2 Ba at 2.77–2.80 Å, 2 Sr at 2.78–2.82 Å
O ×1 at 0.7476 0.9949 0.2554; neighbours 2 Cu at 1.92–1.95 Å, 3 Sr at 2.68–2.73 Å, 1 Ba at 2.80 Å
O ×1 at 0.7401 0.5044 0.2432; neighbours 1 Co at 1.84 Å, 1 Cu at 2.01 Å, 3 Sr at 2.72–2.86 Å, 1 Ba at 2.76 Å
O ×1 at 0.2511 0.0058 0.2454; neighbours 2 Cu at 1.93–1.96 Å, 1 Sr at 2.66 Å, 3 Ba at 2.74–2.80 Å
O ×1 at 0.2634 0.4966 0.2438; neighbours 1 Co at 1.88 Å, 1 Cu at 2.05 Å, 1 Sr at 2.72 Å, 3 Ba at 2.76–2.84 Å
O ×1 at 0.7479 0.9950 0.7448; neighbours 2 Cu at 1.92–1.95 Å, 3 Sr at 2.67–2.74 Å, 1 Ba at 2.80 Å
O ×1 at 0.7408 0.5023 0.7400; neighbours 1 Co at 1.90 Å, 1 Cu at 1.99 Å, 3 Sr at 2.71–2.83 Å, 1 Ba at 2.84 Å
O ×1 at 0.2520 0.0065 0.7561; neighbours 2 Cu at 1.93–1.97 Å, 1 Sr at 2.68 Å, 3 Ba at 2.74–2.80 Å
O ×1 at 0.2612 0.4976 0.7492; neighbours 1 Co at 1.85 Å, 1 Cu at 2.05 Å, 3 Ba at 2.75–2.80 Å, 1 Sr at 2.80 Å
O ×1 at 0.9978 0.2511 0.2511; neighbours 2 Cu at 1.93–1.95 Å, 2 Sr at 2.71 Å, 2 Ba at 2.73 Å
O ×1 at 0.9886 0.7487 0.2503; neighbours 2 Cu at 1.94–1.95 Å, 2 Sr at 2.66–2.68 Å, 2 Ba at 2.79 Å
O ×1 at 0.5011 0.2650 0.2455; neighbours 1 Co at 1.84 Å, 1 Cu at 2.06 Å, 2 Ba at 2.75–2.81 Å, 2 Sr at 2.76–2.82 Å
O ×1 at 0.5059 0.7357 0.2451; neighbours 1 Co at 1.84 Å, 1 Cu at 2.06 Å, 2 Sr at 2.73–2.78 Å, 2 Ba at 2.78–2.85 Å
O ×1 at 0.9982 0.2511 0.7498; neighbours 2 Cu at 1.93–1.95 Å, 2 Sr at 2.70–2.74 Å, 2 Ba at 2.73 Å
O ×1 at 0.9882 0.7487 0.7505; neighbours 2 Cu at 1.94–1.95 Å, 2 Sr at 2.66 Å, 2 Ba at 2.80 Å
O ×1 at 0.5080 0.2668 0.7427; neighbours 1 Co at 1.83 Å, 1 Cu at 2.07 Å, 2 Sr at 2.71–2.91 Å, 2 Ba at 2.77 Å
O ×1 at 0.5101 0.7332 0.7448; neighbours 1 Co at 1.83 Å, 1 Cu at 2.08 Å, 2 Sr at 2.70–2.77 Å, 2 Ba at 2.81–2.88 Å
Volume 235.9 Å³ per formula unit, formation energy -31.10 eV per formula unit

Ba3Sr5Co3Cu5O20
Space group P1 (No. 1), 144 atoms in the conventional cell
Cell: a = 10.952 Å, b = 10.970 Å, c = 17.598 Å, α = 108.05 °, β = 107.78 °, γ = 90.49 °
Ba: neighbours 10 to 11 O at 2.61–3.10 Å
Sr: neighbours 9 to 11 O at 2.47–3.23 Å
Co: neighbours 5 to 6 O at 1.75–2.51 Å
Cu: neighbours 3 to 6 O at 1.77–2.42 Å
O: neighbours 0 to 2 Cu at 1.77–2.42 Å, 0 to 4 Sr at 2.47–3.23 Å, 0 to 4 Ba at 2.61–3.10 Å, 0 to 2 Co at 1.75–2.51 Å
Volume 475.4 Å³ per formula unit, formation energy -65.89 eV per formula unit

Ba3Sr5Co4Cu4O20
Space group P1 (No. 1), 144 atoms in the conventional cell
Cell: a = 10.949 Å, b = 10.971 Å, c = 17.543 Å, α = 107.99 °, β = 107.76 °, γ = 90.68 °
Ba: neighbours 10 to 11 O at 2.61–3.05 Å
Sr: neighbours 9 to 11 O at 2.49–3.16 Å
Co: neighbours 6 O at 1.79–2.50 Å
Cu: neighbours 3 to 5 O at 1.78–2.07 Å
O: neighbours 0 to 2 Co at 1.79–2.50 Å, 0 to 4 Sr at 2.49–3.16 Å, 0 to 4 Ba at 2.61–3.05 Å, 0 to 2 Cu at 1.78–2.07 Å
Volume 473.9 Å³ per formula unit, formation energy -67.60 eV per formula unit

BaSr7Co5Cu3O24
Space group P1 (No. 1), 40 atoms in the conventional cell
Cell: a = 7.601 Å, b = 7.688 Å, c = 7.734 Å, α = 89.94 °, β = 89.95 °, γ = 89.96 °
Ba ×1 at 0.2462 0.7503 0.7520; neighbours 12 O at 2.74–2.79 Å
Sr ×1 at 0.2438 0.2494 0.7535; neighbours 12 O at 2.66–2.78 Å
Sr ×1 at 0.2445 0.2495 0.2467; neighbours 12 O at 2.66–2.75 Å
Sr ×1 at 0.2440 0.7497 0.2464; neighbours 12 O at 2.66–2.78 Å
Sr ×1 at 0.7552 0.2492 0.7533; neighbours 12 O at 2.61–2.78 Å
Sr ×1 at 0.7568 0.2492 0.2466; neighbours 12 O at 2.65–2.76 Å
Sr ×1 at 0.7548 0.7500 0.7537; neighbours 12 O at 2.66–2.79 Å
Sr ×1 at 0.7550 0.7498 0.2471; neighbours 12 O at 2.60–2.75 Å
Co ×1 at 0.9992 0.4981 0.4984; neighbours 6 O at 1.81–1.94 Å
Co ×1 at 0.5017 0.9941 0.0025; neighbours 6 O at 1.82–1.98 Å
Co ×1 at 0.5012 0.0021 0.4996; neighbours 6 O at 1.77–2.07 Å
Co ×1 at 0.5014 0.4911 0.0001; neighbours 6 O at 1.82–2.00 Å
Co ×1 at 0.5023 0.4989 0.4980; neighbours 6 O at 1.79–2.01 Å
Cu ×1 at 0.9997 0.0010 0.0005; neighbours 6 O at 1.92–1.99 Å
Cu ×1 at 0.9994 0.9998 0.4994; neighbours 6 O at 1.92–2.03 Å
Cu ×1 at 0.9996 0.5000 0.0000; neighbours 6 O at 1.91–1.98 Å
O ×1 at 0.2610 0.0064 0.0030; neighbours 1 Co at 1.83 Å, 1 Cu at 1.99 Å, 3 Sr at 2.66–2.73 Å, 1 Ba at 2.77 Å
O ×1 at 0.2669 0.0029 0.4962; neighbours 1 Co at 1.78 Å, 1 Cu at 2.03 Å, 3 Sr at 2.71–2.75 Å, 1 Ba at 2.78 Å
O ×1 at 0.2607 0.4988 0.0021; neighbours 1 Co at 1.83 Å, 1 Cu at 1.98 Å, 3 Sr at 2.69–2.72 Å, 1 Ba at 2.74 Å
O ×1 at 0.2372 0.4983 0.4991; neighbours 2 Co at 1.81–2.01 Å, 3 Sr at 2.74 Å, 1 Ba at 2.75 Å
O ×1 at 0.7405 0.0043 0.0008; neighbours 1 Co at 1.82 Å, 1 Cu at 1.97 Å, 4 Sr at 2.68–2.74 Å
O ×1 at 0.7342 0.0019 0.4986; neighbours 1 Co at 1.77 Å, 1 Cu at 2.02 Å, 4 Sr at 2.73–2.77 Å
O ×1 at 0.7401 0.5024 0.0048; neighbours 1 Co at 1.82 Å, 1 Cu at 1.97 Å, 4 Sr at 2.67–2.76 Å
O ×1 at 0.7615 0.4963 0.4960; neighbours 2 Co at 1.81–1.97 Å, 4 Sr at 2.71–2.79 Å
O ×1 at 0.9996 0.2511 0.0008; neighbours 2 Cu at 1.91 Å, 4 Sr at 2.65–2.67 Å
O ×1 at 0.0010 0.2507 0.4988; neighbours 1 Co at 1.90 Å, 1 Cu at 1.93 Å, 4 Sr at 2.69–2.71 Å
O ×1 at 0.9937 0.7507 0.0054; neighbours 2 Cu at 1.93 Å, 3 Sr at 2.60–2.66 Å, 1 Ba at 2.74 Å
O ×1 at 0.9931 0.7477 0.4952; neighbours 1 Co at 1.92 Å, 1 Cu at 1.94 Å, 3 Sr at 2.64–2.71 Å, 1 Ba at 2.77 Å
O ×1 at 0.5018 0.2513 0.0035; neighbours 2 Co at 1.84–1.98 Å, 4 Sr at 2.70–2.76 Å
O ×1 at 0.4996 0.2656 0.4977; neighbours 2 Co at 1.79–2.03 Å, 4 Sr at 2.75–2.78 Å
O ×1 at 0.5036 0.7517 0.0023; neighbours 2 Co at 1.86–2.00 Å, 3 Sr at 2.69–2.73 Å, 1 Ba at 2.75 Å
O ×1 at 0.5049 0.7332 0.4984; neighbours 2 Co at 1.80–2.07 Å, 3 Sr at 2.72–2.78 Å, 1 Ba at 2.78 Å
O ×1 at 0.9935 0.0054 0.7486; neighbours 2 Cu at 1.93–1.95 Å, 3 Sr at 2.61–2.67 Å, 1 Ba at 2.74 Å
O ×1 at 0.9997 0.0015 0.2510; neighbours 2 Cu at 1.92–1.94 Å, 4 Sr at 2.65–2.68 Å
O ×1 at 0.9919 0.4960 0.7490; neighbours 1 Co at 1.94 Å, 1 Cu at 1.94 Å, 3 Sr at 2.62–2.69 Å, 1 Ba at 2.75 Å
O ×1 at 0.0018 0.4985 0.2501; neighbours 1 Co at 1.92 Å, 1 Cu at 1.93 Å, 4 Sr at 2.66–2.69 Å
O ×1 at 0.5031 0.0071 0.7511; neighbours 2 Co at 1.95 Å, 3 Sr at 2.67–2.75 Å, 1 Ba at 2.78 Å
O ×1 at 0.5016 0.9996 0.2490; neighbours 2 Co at 1.91–1.94 Å, 4 Sr at 2.72–2.74 Å
O ×1 at 0.5066 0.4949 0.7525; neighbours 2 Co at 1.92–1.97 Å, 3 Sr at 2.67–2.75 Å, 1 Ba at 2.79 Å
O ×1 at 0.4975 0.5014 0.2483; neighbours 2 Co at 1.92 Å, 4 Sr at 2.71–2.76 Å
Volume 451.9 Å³ per formula unit, formation energy -69.54 eV per formula unit

Ba3Sr5Co4Cu4O24
Space group P1 (No. 1), 40 atoms in the conventional cell
Cell: a = 7.732 Å, b = 7.752 Å, c = 7.763 Å, α = 90.07 °, β = 90.01 °, γ = 90.00 °
Ba ×1 at 0.2461 0.7534 0.2480; neighbours 12 O at 2.72–2.82 Å
Ba ×1 at 0.2463 0.7521 0.7537; neighbours 12 O at 2.77–2.84 Å
Ba ×1 at 0.2476 0.2472 0.7537; neighbours 12 O at 2.71–2.83 Å
Sr ×1 at 0.7559 0.7570 0.2452; neighbours 12 O at 2.62–2.82 Å
Sr ×1 at 0.7549 0.7538 0.7565; neighbours 12 O at 2.62–2.83 Å
Sr ×1 at 0.7556 0.2429 0.2455; neighbours 12 O at 2.61–2.81 Å
Sr ×1 at 0.7559 0.2429 0.7579; neighbours 12 O at 2.60–2.86 Å
Sr ×1 at 0.2449 0.2432 0.2461; neighbours 12 O at 2.62–2.85 Å
Co ×1 at 0.5045 0.9853 0.5005; neighbours 6 O at 1.79–2.11 Å
Co ×1 at 0.0105 0.4965 0.4981; neighbours 6 O at 1.81–2.03 Å
Co ×1 at 0.5044 0.4984 0.0205; neighbours 6 O at 1.81–2.22 Å
Co ×1 at 0.5183 0.4880 0.5061; neighbours 6 O at 1.78–2.12 Å
Cu ×1 at 0.9983 0.0002 0.0013; neighbours 6 O at 1.94–1.97 Å
Cu ×1 at 0.9990 0.9992 0.5005; neighbours 6 O at 1.92–2.08 Å
Cu ×1 at 0.5011 0.9991 0.0013; neighbours 6 O at 1.91–2.07 Å
Cu ×1 at 0.9991 0.4992 0.0025; neighbours 6 O at 1.91–2.10 Å
O ×1 at 0.9885 0.7469 0.0007; neighbours 2 Cu at 1.92–1.97 Å, 2 Sr at 2.62 Å, 2 Ba at 2.77 Å
O ×1 at 0.9841 0.7462 0.4992; neighbours 1 Co at 1.95 Å, 1 Cu at 1.97 Å, 2 Sr at 2.65–2.67 Å, 2 Ba at 2.81–2.83 Å
O ×1 at 0.5082 0.7331 0.9977; neighbours 1 Co at 1.83 Å, 1 Cu at 2.06 Å, 2 Sr at 2.68–2.72 Å, 2 Ba at 2.78–2.81 Å
O ×1 at 0.5077 0.7504 0.4969; neighbours 2 Co at 1.82–2.04 Å, 2 Sr at 2.74–2.78 Å, 2 Ba at 2.80–2.84 Å
O ×1 at 0.9929 0.2525 0.0060; neighbours 2 Cu at 1.91–1.96 Å, 3 Sr at 2.61–2.70 Å, 1 Ba at 2.78 Å
O ×1 at 0.9889 0.2540 0.4963; neighbours 1 Co at 1.89 Å, 1 Cu at 1.98 Å, 3 Sr at 2.66–2.77 Å, 1 Ba at 2.83 Å
O ×1 at 0.5073 0.2662 0.9998; neighbours 1 Co at 1.81 Å, 1 Cu at 2.07 Å, 3 Sr at 2.69–2.79 Å, 1 Ba at 2.77 Å
O ×1 at 0.5004 0.2579 0.4933; neighbours 2 Co at 1.79–2.11 Å, 3 Sr at 2.76–2.85 Å, 1 Ba at 2.81 Å
O ×1 at 0.7475 0.0003 0.0023; neighbours 2 Cu at 1.91–1.94 Å, 4 Sr at 2.66–2.70 Å
O ×1 at 0.7352 0.0092 0.4962; neighbours 1 Co at 1.79 Å, 1 Cu at 2.04 Å, 4 Sr at 2.67–2.83 Å
O ×1 at 0.2522 0.0057 0.0055; neighbours 2 Cu at 1.93–1.96 Å, 1 Sr at 2.62 Å, 3 Ba at 2.71–2.77 Å
O ×1 at 0.2684 0.0065 0.4962; neighbours 1 Co at 1.83 Å, 1 Cu at 2.08 Å, 1 Sr at 2.68 Å, 3 Ba at 2.74–2.82 Å
O ×1 at 0.7456 0.4986 0.9903; neighbours 1 Co at 1.88 Å, 1 Cu at 1.96 Å, 4 Sr at 2.68–2.82 Å
O ×1 at 0.7476 0.5015 0.4962; neighbours 2 Co at 1.78–2.03 Å, 4 Sr at 2.78–2.86 Å
O ×1 at 0.2563 0.4954 0.0053; neighbours 1 Co at 1.92 Å, 1 Cu at 1.99 Å, 1 Sr at 2.71 Å, 3 Ba at 2.74–2.79 Å
O ×1 at 0.2446 0.4969 0.4934; neighbours 2 Co at 1.81–2.12 Å, 1 Sr at 2.75 Å, 3 Ba at 2.76–2.83 Å
O ×1 at 0.9941 0.0049 0.2534; neighbours 2 Cu at 1.92–1.96 Å, 3 Sr at 2.61–2.68 Å, 1 Ba at 2.76 Å
O ×1 at 0.9878 0.0004 0.7481; neighbours 2 Cu at 1.92–1.97 Å, 2 Sr at 2.60–2.63 Å, 2 Ba at 2.77 Å
O ×1 at 0.5050 0.0104 0.2530; neighbours 1 Co at 1.93 Å, 1 Cu at 1.96 Å, 3 Sr at 2.65–2.76 Å, 1 Ba at 2.82 Å
O ×1 at 0.5101 0.0039 0.7452; neighbours 1 Co at 1.91 Å, 1 Cu at 1.99 Å, 2 Sr at 2.66–2.71 Å, 2 Ba at 2.77–2.82 Å
O ×1 at 0.9858 0.4992 0.2643; neighbours 1 Co at 1.83 Å, 1 Cu at 2.03 Å, 3 Sr at 2.67–2.82 Å, 1 Ba at 2.82 Å
O ×1 at 0.9879 0.4994 0.7319; neighbours 1 Co at 1.82 Å, 1 Cu at 2.10 Å, 2 Sr at 2.68 Å, 2 Ba at 2.80 Å
O ×1 at 0.5072 0.5004 0.2567; neighbours 2 Co at 1.83–1.94 Å, 3 Sr at 2.77–2.85 Å, 1 Ba at 2.82 Å
O ×1 at 0.5041 0.5016 0.7348; neighbours 2 Co at 1.78–2.22 Å, 2 Sr at 2.76–2.80 Å, 2 Ba at 2.79–2.80 Å
Volume 465.3 Å³ per formula unit, formation energy -66.90 eV per formula unit